Relaxed crystal structures (calculated, ±5 kJ/mol per atom)

FeSiO3
Space group P-1 (No. 2), 90 atoms in the conventional cell
Cell: a = 6.591 Å, b = 7.435 Å, c = 20.491 Å, α = 83.78 °, β = 81.63 °, γ = 84.77 °
Fe ×2 at 0.1467 0.3228 0.6516; neighbours 6 O at 2.00–2.26 Å
Fe ×2 at 0.8073 0.6848 0.5122; neighbours 5 O at 1.95–2.36 Å
Fe ×2 at 0.3883 0.2103 0.3409; neighbours 6 O at 1.98–2.46 Å
Fe ×2 at 0.2206 0.6081 0.8810; neighbours 5 O at 1.99–2.36 Å
Fe ×2 at 0.8880 0.3563 0.9663; neighbours 6 O at 2.07–2.21 Å
Fe ×2 at 0.0279 0.3408 0.8066; neighbours 6 O at 2.04–2.26 Å
Fe ×2 at 0.9500 0.0341 0.5815; neighbours 6 O at 2.05–2.29 Å
Fe ×2 at 0.3081 0.9172 0.1077; neighbours 5 O at 2.04–2.44 Å
Fe ×2 at 0.8100 0.0543 0.7393; neighbours 6 O at 2.03–2.25 Å
Si ×2 at 0.5425 0.4309 0.7960; neighbours 4 O at 1.60–1.65 Å
Si ×2 at 0.8230 0.9973 0.0885; neighbours 4 O at 1.61–1.64 Å
Si ×2 at 0.3350 0.5987 0.3520; neighbours 4 O at 1.60–1.64 Å
Si ×2 at 0.2587 0.2964 0.1349; neighbours 4 O at 1.61–1.64 Å
Si ×2 at 0.2396 0.6889 0.5520; neighbours 4 O at 1.60–1.66 Å
Si ×2 at 0.1044 0.7149 0.6942; neighbours 4 O at 1.60–1.67 Å
Si ×2 at 0.3730 0.2691 0.9841; neighbours 4 O at 1.60–1.64 Å
Si ×2 at 0.4858 0.1538 0.5690; neighbours 4 O at 1.59–1.65 Å
Si ×2 at 0.7036 0.0225 0.2374; neighbours 4 O at 1.60–1.65 Å
O ×2 at 0.9510 0.4900 0.2853; neighbours 1 Si at 1.60 Å, 2 Fe at 2.00–2.14 Å
O ×2 at 0.2432 0.1243 0.5746; neighbours 1 Si at 1.62 Å, 3 Fe at 2.08–2.26 Å
O ×2 at 0.9436 0.1789 0.4774; neighbours 1 Si at 1.63 Å, 3 Fe at 2.05–2.29 Å
O ×2 at 0.6779 0.9211 0.0413; neighbours 2 Si at 1.63 Å
O ×2 at 0.5647 0.4899 0.7162; neighbours 2 Si at 1.63 Å, 1 Fe at 2.43 Å
O ×2 at 0.2096 0.7817 0.7539; neighbours 2 Si at 1.63–1.65 Å
O ×2 at 0.3209 0.9775 0.8404; neighbours 2 Si at 1.63 Å
O ×2 at 0.3971 0.7057 0.0518; neighbours 1 Si at 1.60 Å, 2 Fe at 2.04–2.07 Å
O ×2 at 0.0785 0.4544 0.1251; neighbours 1 Si at 1.61 Å, 3 Fe at 2.09–2.21 Å
O ×2 at 0.3498 0.0147 0.4219; neighbours 1 Si at 1.59 Å, 2 Fe at 2.05–2.09 Å
O ×2 at 0.2803 0.4159 0.3974; neighbours 1 Si at 1.60 Å, 2 Fe at 1.95–2.03 Å
O ×2 at 0.0844 0.1450 0.3260; neighbours 1 Si at 1.62 Å, 3 Fe at 2.11–2.19 Å
O ×2 at 0.8489 0.2441 0.6526; neighbours 1 Si at 1.61 Å, 3 Fe at 2.09–2.24 Å
O ×2 at 0.5195 0.6986 0.3757; neighbours 2 Si at 1.64–1.65 Å, 1 Fe at 2.19 Å
O ×2 at 0.1743 0.4856 0.5573; neighbours 1 Si at 1.60 Å, 2 Fe at 1.99–2.16 Å
O ×2 at 0.1984 0.4299 0.9701; neighbours 1 Si at 1.61 Å, 3 Fe at 2.13–2.18 Å
O ×2 at 0.5670 0.6146 0.8317; neighbours 2 Si at 1.64 Å, 1 Fe at 2.36 Å
O ×2 at 0.9878 0.1514 0.9006; neighbours 1 Si at 1.61 Å, 3 Fe at 2.10–2.26 Å
O ×2 at 0.2777 0.7283 0.1943; neighbours 1 Si at 1.62 Å, 3 Fe at 2.13–2.21 Å
O ×2 at 0.2807 0.7282 0.6268; neighbours 2 Si at 1.66 Å, 1 Fe at 2.46 Å
O ×2 at 0.6895 0.6065 0.1743; neighbours 1 Si at 1.60 Å, 2 Fe at 2.04 Å
O ×2 at 0.6281 0.7721 0.9359; neighbours 2 Si at 1.63 Å, 1 Fe at 2.44 Å
O ×2 at 0.4535 0.7295 0.5031; neighbours 2 Si at 1.64 Å, 1 Fe at 2.36 Å
O ×2 at 0.5209 0.9786 0.7203; neighbours 1 Si at 1.60 Å, 2 Fe at 1.98–2.13 Å
O ×2 at 0.8706 0.8630 0.2596; neighbours 1 Si at 1.62 Å, 3 Fe at 2.14–2.25 Å
O ×2 at 0.8780 0.1989 0.0591; neighbours 1 Si at 1.61 Å, 2 Fe at 1.99–2.12 Å
O ×2 at 0.7986 0.8961 0.8267; neighbours 1 Si at 1.61 Å, 2 Fe at 2.03–2.05 Å
Volume 54.7 Å³ per formula unit, formation energy -1203 kJ/mol

ErZnGa
Space group P6_3mc (No. 186), 6 atoms in the conventional cell
Cell: a = 4.359 Å, c = 7.022 Å
Er ×2 at 0.0000 0.0000 0.9988; neighbours 6 Zn at 2.93–3.22 Å, 6 Ga at 2.95–3.20 Å, 8 Er at 3.51–4.36 Å
Zn ×2 at 0.6667 0.3333 0.2845; neighbours 4 Ga at 2.56–3.03 Å, 6 Er at 2.93–3.22 Å
Ga ×2 at 0.6667 0.3333 0.7167; neighbours 4 Zn at 2.56–3.03 Å, 6 Er at 2.95–3.20 Å
Volume 57.8 Å³ per formula unit, formation energy -191 kJ/mol
Same arrangement of atoms: SmCuPb, ErAgSn, GdCuPb, HoAuSn

Ca2ThSi8O20
Space group I422 (No. 97), 62 atoms in the conventional cell
Cell: a = 7.448 Å, c = 14.970 Å
Ca ×4 at 0.0000 0.5000 0.5000; neighbours 8 O at 2.32–2.69 Å
Th ×2 at 0.0000 0.0000 0.0000; neighbours 8 O at 2.39 Å
Si ×16 at 0.2524 0.6683 0.1472; neighbours 4 O at 1.58–1.64 Å
O ×16 at 0.2441 0.6059 0.4193; neighbours 1 Si at 1.58 Å, 1 Ca at 2.32 Å, 1 Th at 2.39 Å
O ×8 at 0.2047 0.7047 0.2500; neighbours 2 Si at 1.60 Å
O ×16 at 0.2533 0.4521 0.1262; neighbours 2 Si at 1.63 Å, 1 Ca at 2.69 Å
Volume 415.2 Å³ per formula unit, formation energy -10070 kJ/mol